Relaxed crystal structures (calculated, machine-learned potential, ±0.03 eV/atom)

### Cs6Fe2O5
Space group C2/m (No. 12), 26 atoms in the conventional cell
Cell: a = 7.328 Å, b = 12.281 Å, c = 7.238 Å, β = 94.18 °
Cs ×4 at 0.6533 0.0000 0.8096
Cs ×4 at 0.5000 0.7431 0.5000
Cs ×4 at 0.5000 0.2869 0.0000
Fe ×4 at 0.8035 0.0000 0.3144
O ×2 at 0.0000 0.0000 0.5000
O ×8 at 0.2977 0.8699 0.7732
Volume 324.8 Å³ per formula unit, formation energy -1.464 eV/atom

---

### Cs4Fe2O5
Space group C2/c (No. 15), 44 atoms in the conventional cell
Cell: a = 7.360 Å, b = 17.990 Å, c = 7.629 Å, β = 106.83 °
Cs ×4 at 0.0000 0.4639 0.2500
Cs ×4 at 0.0000 0.0196 0.2500
Cs ×8 at 0.3449 0.1788 0.3851
Fe ×8 at 0.3514 0.3424 0.0988
O ×8 at 0.3771 0.3479 0.3579
O ×4 at 0.2500 0.2500 0.0000
O ×8 at 0.2777 0.0806 0.0332
Volume 241.7 Å³ per formula unit, formation energy -1.695 eV/atom

---

### Cs4FeO4
Space group P2_1/c (No. 14), 36 atoms in the conventional cell
Cell: a = 10.730 Å, b = 6.833 Å, c = 11.446 Å, β = 98.25 °
Cs ×4 at 0.3396 0.6221 0.9877
Cs ×4 at 0.4317 0.4240 0.6766
Cs ×4 at 0.8919 0.2038 0.7918
Cs ×4 at 0.0930 0.2274 0.5696
Fe ×4 at 0.2588 0.1250 0.8541
O ×4 at 0.1643 0.3456 0.8327
O ×4 at 0.4054 0.2186 0.9248
O ×4 at 0.3045 0.9901 0.7308
O ×4 at 0.1565 0.5419 0.4205
Volume 207.6 Å³ per formula unit, formation energy -1.564 eV/atom

---

### CsFeO2
Space group Pbca (No. 61), 64 atoms in the conventional cell
Cell: a = 5.866 Å, b = 11.781 Å, c = 16.743 Å
Cs ×8 at 0.2505 0.5078 0.4370
Cs ×8 at 0.7985 0.7572 0.1871
Fe ×8 at 0.7528 0.5045 0.3122
Fe ×8 at 0.2830 0.7577 0.0625
O ×8 at 0.7921 0.6472 0.3581
O ×8 at 0.6968 0.6052 0.8903
O ×8 at 0.5702 0.7236 0.5166
O ×8 at 0.4596 0.4868 0.2713
Volume 72.3 Å³ per formula unit, formation energy -1.802 eV/atom

---

### Cs5FeO4
Space group P2_1/c (No. 14), 40 atoms in the conventional cell
Cell: a = 11.295 Å, b = 12.601 Å, c = 7.184 Å, β = 99.08 °
Cs ×4 at 0.7654 0.2982 0.0036
Cs ×4 at 0.8524 0.8248 0.1762
Cs ×4 at 0.6317 0.9276 0.4513
Cs ×4 at 0.9932 0.0771 0.2445
Cs ×4 at 0.4954 0.1383 0.0763
Fe ×4 at 0.7468 0.4681 0.3907
O ×4 at 0.2408 0.1140 0.1805
O ×4 at 0.8895 0.3935 0.3554
O ×4 at 0.6103 0.4044 0.2455
O ×4 at 0.7295 0.0347 0.1500
Volume 252.4 Å³ per formula unit, formation energy -1.507 eV/atom

---

### Cs3FeO3
Space group P2_1/c (No. 14), 28 atoms in the conventional cell
Cell: a = 7.206 Å, b = 12.038 Å, c = 7.655 Å, β = 104.63 °
Cs ×4 at 0.5446 0.7948 0.0006
Cs ×4 at 0.3365 0.5099 0.1339
Cs ×4 at 0.0193 0.7604 0.4159
Fe ×4 at 0.1533 0.9919 0.1494
O ×4 at 0.1222 0.4659 0.3970
O ×4 at 0.2956 0.8651 0.2300
O ×4 at 0.7528 0.6116 0.2009
Volume 160.6 Å³ per formula unit, formation energy -1.621 eV/atom

* * *

Relaxed crystal structures (±0.7 kcal/mol per atom)

### Cs2FeO4
Space group Pnma (No. 62), 28 atoms in the conventional cell
Cell: a = 8.362 Å, b = 6.208 Å, c = 10.991 Å
Cs ×4 at 0.1653 0.2500 0.9077; neighbours 11 O at 3.14–3.63 Å
Cs ×4 at 0.0172 0.7500 0.6928; neighbours 9 O at 2.99–3.31 Å
Fe ×4 at 0.7616 0.7500 0.4190; neighbours 4 O at 1.65 Å
O ×4 at 0.5414 0.2500 0.9093; neighbours 1 Fe at 1.65 Å, 5 Cs at 3.15–3.63 Å
O ×4 at 0.2969 0.2500 0.4369; neighbours 1 Fe at 1.66 Å, 5 Cs at 2.99–3.52 Å
O ×8 at 0.6887 0.9678 0.3521; neighbours 1 Fe at 1.65 Å, 5 Cs at 3.02–3.39 Å
Volume 142.6 Å³ per formula unit, formation energy -244 kcal/mol

### Cs4FeO3
Space group P-1 (No. 2), 16 atoms in the conventional cell
Cell: a = 7.006 Å, b = 7.042 Å, c = 9.854 Å, α = 80.80 °, β = 71.24 °, γ = 63.92 °
Cs ×2 at 0.9802 0.7419 0.5950; neighbours 4 O at 2.86–3.24 Å
Cs ×2 at 0.7925 0.7963 0.9912; neighbours 5 O at 2.89–3.90 Å
Cs ×2 at 0.7326 0.3494 0.8526; neighbours 5 O at 2.99–3.71 Å
Cs ×2 at 0.5550 0.7875 0.3812; neighbours 4 O at 2.94–3.34 Å
Fe ×2 at 0.3130 0.7975 0.7636; neighbours 3 O at 1.86–1.88 Å
O ×2 at 0.8683 0.9803 0.3343; neighbours 1 Fe at 1.88 Å, 6 Cs at 2.86–3.90 Å
O ×2 at 0.5497 0.8227 0.7961; neighbours 1 Fe at 1.87 Å, 6 Cs at 2.89–3.71 Å
O ×2 at 0.2655 0.5531 0.8244; neighbours 1 Fe at 1.86 Å, 6 Cs at 2.91–3.37 Å
Volume 206.7 Å³ per formula unit, formation energy -265 kcal/mol

### Cs6Fe2O5
Space group Cm (No. 8), 26 atoms in the conventional cell
Cell: a = 7.383 Å, b = 12.218 Å, c = 7.245 Å, β = 95.51 °
Cs ×2 at 0.0044 0.0000 0.3658; neighbours 4 O at 3.03–3.36 Å
Cs ×2 at 0.3019 0.0000 0.9942; neighbours 5 O at 3.07–3.40 Å
Cs ×4 at 0.6472 0.2447 0.6853; neighbours 5 O at 2.99–3.13 Å
Cs ×4 at 0.6487 0.2115 0.1834; neighbours 4 O at 2.86–3.03 Å
Fe ×2 at 0.8374 0.0000 0.8761; neighbours 3 O at 1.85–1.90 Å
Fe ×2 at 0.4490 0.0000 0.5093; neighbours 3 O at 1.86–1.90 Å
O ×2 at 0.6102 0.0000 0.7297; neighbours 2 Fe at 1.90 Å, 3 Cs at 3.02–3.11 Å
O ×4 at 0.3553 0.8694 0.4103; neighbours 1 Fe at 1.86 Å, 6 Cs at 2.88–3.40 Å
O ×4 at 0.4457 0.6308 0.9561; neighbours 1 Fe at 1.85 Å, 6 Cs at 2.86–3.36 Å
Volume 325.3 Å³ per formula unit, formation energy -439 kcal/mol

### Cs3Fe4P5O20
Space group Pccn (No. 56), 128 atoms in the conventional cell
Cell: a = 9.792 Å, b = 13.838 Å, c = 13.960 Å
Cs ×8 at 0.1883 0.1126 0.1265; neighbours 14 O at 3.07–4.04 Å
Cs ×4 at 0.2500 0.7500 0.2638; neighbours 12 O at 3.19–3.91 Å
Fe ×8 at 0.1257 0.4566 0.3488; neighbours 5 O at 1.89–2.00 Å
Fe ×8 at 0.4632 0.6628 0.5089; neighbours 5 O at 1.91–1.99 Å
P ×8 at 0.3595 0.6216 0.0245; neighbours 4 O at 1.53 Å
P ×8 at 0.4413 0.5156 0.3423; neighbours 4 O at 1.51–1.55 Å
P ×4 at 0.2500 0.2500 0.3984; neighbours 4 O at 1.52 Å
O ×8 at 0.3697 0.5298 0.9627; neighbours 1 P at 1.54 Å, 1 Fe at 1.89 Å, 2 Cs at 3.07–3.55 Å
O ×8 at 0.2126 0.6315 0.0624; neighbours 1 P at 1.54 Å, 1 Fe at 1.93 Å, 2 Cs at 3.27–3.63 Å
O ×8 at 0.3981 0.7089 0.9630; neighbours 1 P at 1.53 Å, 1 Fe at 1.99 Å, 2 Cs at 3.19–3.38 Å
O ×8 at 0.4537 0.6097 0.1112; neighbours 1 P at 1.53 Å, 1 Fe at 2.00 Å, 3 Cs at 3.38–4.04 Å
O ×8 at 0.4516 0.4416 0.4217; neighbours 1 P at 1.51 Å, 1 Fe at 1.93 Å, 1 Cs at 3.92 Å
O ×8 at 0.4839 0.6164 0.3809; neighbours 1 P at 1.55 Å, 1 Fe at 1.91 Å, 2 Cs at 3.21–3.37 Å
O ×8 at 0.5395 0.4886 0.2604; neighbours 1 P at 1.54 Å, 1 Fe at 1.90 Å, 3 Cs at 3.23–3.91 Å
O ×8 at 0.2959 0.5219 0.3032; neighbours 1 P at 1.53 Å, 1 Fe at 2.00 Å, 2 Cs at 3.09–3.24 Å
O ×8 at 0.2173 0.3353 0.3322; neighbours 1 P at 1.53 Å, 1 Fe at 1.92 Å, 1 Cs at 3.10 Å
O ×8 at 0.1307 0.2311 0.4660; neighbours 1 P at 1.52 Å, 1 Fe at 1.93 Å, 2 Cs at 3.16–3.29 Å
Volume 472.9 Å³ per formula unit, formation energy -1732 kcal/mol

### Cs4Rb2Fe2O5
Space group C2/m (No. 12), 26 atoms in the conventional cell
Cell: a = 7.215 Å, b = 12.055 Å, c = 7.108 Å, β = 93.27 °
Cs ×4 at 0.6642 0.0000 0.8148; neighbours 5 O at 3.14–3.39 Å
Cs ×4 at 0.5000 0.7463 0.5000; neighbours 5 O at 2.97–3.14 Å
Rb ×4 at 0.5000 0.7182 0.0000; neighbours 4 O at 2.75–2.84 Å
Fe ×4 at 0.1927 0.0000 0.6936; neighbours 3 O at 1.85–1.90 Å
O ×2 at 0.0000 0.0000 0.5000; neighbours 2 Fe at 1.90 Å, 4 Cs at 2.97–3.39 Å
O ×8 at 0.2889 0.1330 0.7861; neighbours 1 Fe at 1.85 Å, 2 Rb at 2.75–2.84 Å, 4 Cs at 2.99–3.26 Å
Volume 308.6 Å³ per formula unit, formation energy -440 kcal/mol

### Cs11Fe10S16O
Space group I4/mmm (No. 139), 76 atoms in the conventional cell
Cell: a = 11.878 Å, c = 14.110 Å
Cs ×2 at 0.0000 0.0000 0.5000; neighbours 8 S at 3.70 Å
Cs ×4 at 0.0000 0.0000 0.7929; neighbours 1 O at 2.92 Å, 8 S at 3.54–4.07 Å
Cs ×8 at 0.6630 0.6630 0.5000; neighbours 1 O at 2.74 Å, 6 S at 3.48–3.64 Å
Cs ×8 at 0.0000 0.6692 0.5000; neighbours 8 S at 3.55–3.59 Å
Fe ×4 at 0.0000 0.5000 0.2500; neighbours 4 S at 2.30 Å
Fe ×16 at 0.1674 0.6674 0.2500; neighbours 4 S at 2.27–2.35 Å
S ×16 at 0.8380 0.5000 0.3389; neighbours 3 Fe at 2.30–2.35 Å, 5 Cs at 3.59–4.07 Å
S ×16 at 0.6770 0.6770 0.1566; neighbours 2 Fe at 2.27 Å, 5 Cs at 3.48–3.70 Å
O ×2 at 0.5000 0.5000 0.5000; neighbours 6 Cs at 2.74–2.92 Å
Volume 995.4 Å³ per formula unit, formation energy -913 kcal/mol